# Reaction energies between solids at 0 K (calculated)

XeF4 + AsF3 -> XeAsF7
Formation energies (eV): XeF4 -2.72; AsF3 -9.01; XeAsF7 -15.30.
ΔE = 1×(-15.30) − 1×(-2.72) − 1×(-9.01) = -3.57 ± 0.07 eV

NaCl + ErCl3 -> NaErCl4
Formation energies (eV): NaCl -4.28; ErCl3 -10.05; NaErCl4 -14.83.
ΔE = 1×(-14.83) − 1×(-4.28) − 1×(-10.05) = -0.50 ± 0.04 eV

NaF + EuF3 -> NaEuF4
Formation energies (eV): NaF -5.973; EuF3 -16.673; NaEuF4 -22.787.
ΔE = 1×(-22.787) − 1×(-5.973) − 1×(-16.673) ≈ -0.14 ± 0.04 eV

3 Rb2O + Tl2O3 -> 2 Rb3TlO3
Formation energies (eV): Rb2O -3.358; Tl2O3 -4.239; Rb3TlO3 -8.950.
ΔE = 2×(-8.950) − 3×(-3.358) − 1×(-4.239) ≈ -3.59 ± 0.2 eV

* * *

Si3N4 + 7 Ca3N2 ⟶ 3 Ca7SiN6
Formation energies (kJ/mol): Si3N4 -844.4; Ca3N2 -406.8; Ca7SiN6 -1427.2.
ΔE = 3×(-1427.2) − 1×(-844.4) − 7×(-406.8) ≈ -590 ± 130 kJ/mol

2 RuO2 + Pr2O3 ⟶ Pr2Ru2O7
Formation energies (kJ/mol): RuO2 -310.4; Pr2O3 -1797.9; Pr2Ru2O7 -2461.9.
ΔE = 1×(-2461.9) − 2×(-310.4) − 1×(-1797.9) ≈ -43 ± 18 kJ/mol

3 CsBr + GaBr3 ⟶ Cs3GaBr6
Formation energies (kJ/mol): CsBr -400; GaBr3 -373; Cs3GaBr6 -1533.
ΔE = 1×(-1533) − 3×(-400) − 1×(-373) = 40 ± 7 kJ/mol

* * *

BaF2 + 2 ErF3 ⟶ BaEr2F8
Formation energies (kcal/mol): BaF2 −290; ErF3 −408; BaEr2F8 −1115.
ΔE = 1×(−1115) − 1×(−290) − 2×(−408) = −9 ± 1.8 kcal/mol

Na2O + 15 H2O ⟶ 2 NaH15O8
Formation energies (kcal/mol): Na2O −98.94; H2O −77.22; NaH15O8 −653.21.
ΔE = 2×(−653.21) − 1×(−98.94) − 15×(−77.22) ≈ −49 ± 30 kcal/mol

KCl + 2 TmCl3 ⟶ KTm2Cl7
Formation energies (kcal/mol): KCl −104.4; TmCl3 −239.7; KTm2Cl7 −593.4.
ΔE = 1×(−593.4) − 1×(−104.4) − 2×(−239.7) ≈ −10 ± 1.7 kcal/mol

CrF3 + 2 RbF ⟶ Rb2CrF5
Formation energies (kcal/mol): CrF3 −274.4; RbF −133.3; Rb2CrF5 −571.9.
ΔE = 1×(−571.9) − 1×(−274.4) − 2×(−133.3) ≈ −31 ± 1.3 kcal/mol

* * *

5 V2O5 + 3 Li2O = 2 Li3V5O14   -36 ± 15 kcal/mol
Ta2O5 + 4 MnO = Mn4Ta2O9   -29 ± 6 kcal/mol
IrO2 + 4 CaO = Ca4IrO6   1 ± 4 kcal/mol
3 CsI + HgI2 = Cs3HgI5   -6 ± 1.5 kcal/mol
AlF3 + CuF2 = CuAlF5   6 ± 1.2 kcal/mol
SnS + 2 Sb2S3 = SnSb4S7   2 ± 6 kcal/mol

* * *

4 SiO2 + H2O → H2Si4O9   0.51 ± 0.5 eV
WO3 + Sm2O3 → Sm2WO6   -1.57 ± 0.15 eV
KBr + 2 AlBr3 → KAl2Br7   -0.61 ± 0.07 eV

* * *

BF3 + TlF ⟶ TlBF4
Formation energies (kJ/mol): BF3 -1169; TlF -326; TlBF4 -1617.
ΔE = 1×(-1617) − 1×(-1169) − 1×(-326) = -122 ± 4 kJ/mol

3 CuO + MgO ⟶ MgCu3O4
Formation energies (kJ/mol): CuO -155; MgO -604; MgCu3O4 -1047.
ΔE = 1×(-1047) − 3×(-155) − 1×(-604) = 22 ± 13 kJ/mol

5 Ga2O3 + 3 Pr2O3 ⟶ 2 Pr3Ga5O12
Formation energies (kJ/mol): Ga2O3 -1098.8; Pr2O3 -1797.9; Pr3Ga5O12 -5588.8.
ΔE = 2×(-5588.8) − 5×(-1098.8) − 3×(-1797.9) ≈ -290 ± 60 kJ/mol

3 SnF2 + 4 NaF ⟶ Na4Sn3F10
Formation energies (kJ/mol): SnF2 -682.3; NaF -576.3; Na4Sn3F10 -4401.9.
ΔE = 1×(-4401.9) − 3×(-682.3) − 4×(-576.3) ≈ -50 ± 12 kJ/mol

7 TiO2 + Li2O ⟶ Li2Ti7O15
Formation energies (kJ/mol): TiO2 -948.74; Li2O -600.96; Li2Ti7O15 -7235.45.
ΔE = 1×(-7235.45) − 7×(-948.74) − 1×(-600.96) ≈ 7 ± 40 kJ/mol

3 CrO3 + Li2O ⟶ Li2Cr3O10
Formation energies (kJ/mol): CrO3 -586.6; Li2O -601.0; Li2Cr3O10 -2533.6.
ΔE = 1×(-2533.6) − 3×(-586.6) − 1×(-601.0) ≈ -173 ± 20 kJ/mol